Relaxed crystal structure (computed, ±0.03 eV/atom)

Hg2ClO
Space group C2/c (No. 15), 32 atoms in the conventional cell
Cell: a = 11.906 Å, b = 5.904 Å, c = 9.432 Å, β = 105.51 °
Hg ×8; neighbours 2 O at 2.23–2.45 Å, 2 Cl at 2.57–3.17 Å
Hg ×4; neighbours 2 O at 2.25 Å, 2 Cl at 2.83 Å
Hg ×4; neighbours 2 O at 2.02 Å, 2 Cl at 3.17 Å
Cl ×8; neighbours 4 Hg at 2.57–3.17 Å
O ×8; neighbours 4 Hg at 2.02–2.45 Å
Volume 79.9 Å³ per formula unit, formation energy -0.585 eV/atom

Relaxed crystal structures (±3 kJ/mol per atom)

Hg3Cl2O2
Space group P2_1/c (No. 14), 14 atoms in the conventional cell
Cell: a = 6.251 Å, b = 6.882 Å, c = 6.767 Å, β = 113.38 °
Hg ×4 at 0.9138 0.8654 0.2598; neighbours 3 O at 2.18–2.31 Å, 3 Cl at 2.66–3.17 Å
Hg ×2 at 0.5000 0.5000 0.0000; neighbours 2 O at 2.06 Å, 4 Cl at 2.94–2.98 Å
Cl ×4 at 0.2854 0.6266 0.5491; neighbours 5 Hg at 2.66–3.17 Å
O ×4 at 0.8291 0.6050 0.0613; neighbours 4 Hg at 2.06–2.31 Å
Volume 133.6 Å³ per formula unit, formation energy −422 kJ/mol

Hg3ClO
Space group C2/c (No. 15), 120 atoms in the conventional cell
Cell: a = 18.726 Å, b = 8.983 Å, c = 16.859 Å, β = 109.34 °
Hg ×8 at 0.3383 0.1460 0.6612; neighbours 1 O at 2.13 Å, 1 Hg at 2.55 Å, 1 Cl at 2.91 Å
Hg ×8 at 0.2311 0.4727 0.6118; neighbours 2 O at 2.14–2.61 Å, 1 Hg at 2.53 Å
Hg ×8 at 0.4888 0.8795 0.8208; neighbours 1 O at 2.11 Å, 1 Hg at 2.56 Å, 2 Cl at 2.89–3.09 Å
Hg ×8 at 0.4321 0.4777 0.1991; neighbours 2 O at 2.24–2.34 Å, 1 Hg at 2.55 Å, 1 Cl at 3.18 Å
Hg ×8 at 0.0964 0.4534 0.0306; neighbours 2 O at 2.16–2.46 Å, 1 Hg at 2.53 Å, 1 Cl at 3.00 Å
Hg ×8 at 0.3286 0.3796 0.8221; neighbours 1 O at 2.11 Å, 1 Hg at 2.54 Å, 2 Cl at 2.98–3.08 Å
Hg ×8 at 0.1639 0.3660 0.8635; neighbours 1 O at 2.11 Å, 1 Hg at 2.55 Å, 1 Cl at 2.88 Å
Hg ×8 at 0.0176 0.1390 0.5111; neighbours 1 O at 2.16 Å, 1 Hg at 2.58 Å, 2 Cl at 2.78–3.04 Å
Hg ×8 at 0.1651 0.1148 0.0252; neighbours 1 O at 2.09 Å, 1 Hg at 2.54 Å, 1 Cl at 2.83 Å
Cl ×8 at 0.3457 0.3085 0.5151; neighbours 3 Hg at 2.78–2.91 Å
Cl ×8 at 0.1634 0.7856 0.2128; neighbours 4 Hg at 2.88–3.18 Å
Cl ×8 at 0.0346 0.6917 0.6542; neighbours 4 Hg at 2.89–3.04 Å
O ×8 at 0.3298 0.6296 0.1973; neighbours 4 Hg at 2.11–2.34 Å
O ×8 at 0.4920 0.1375 0.4471; neighbours 4 Hg at 2.11–2.46 Å
O ×8 at 0.1601 0.8580 0.4004; neighbours 4 Hg at 2.09–2.61 Å
Volume 111.5 Å³ per formula unit, formation energy −222 kJ/mol

Hg7Cl2O3
Space group Pbcm (No. 57), 48 atoms in the conventional cell
Cell: a = 6.428 Å, b = 11.773 Å, c = 13.816 Å
Hg ×8 at 0.9734 0.1163 0.5819; neighbours 2 O at 2.12–2.65 Å, 1 Hg at 2.54 Å, 1 Cl at 3.21 Å
Hg ×8 at 0.1819 0.2910 0.6298; neighbours 2 O at 2.21–2.37 Å, 1 Hg at 2.54 Å, 1 Cl at 3.14 Å
Hg ×4 at 0.6331 0.0415 0.7500; neighbours 1 O at 2.08 Å, 1 Hg at 2.55 Å, 1 Cl at 3.23 Å
Hg ×4 at 0.6629 0.2425 0.2500; neighbours 1 O at 2.30 Å, 1 Cl at 2.49 Å, 1 Hg at 2.55 Å
Hg ×4 at 0.5000 0.0000 0.5000; neighbours 2 O at 2.02 Å, 2 Cl at 2.98 Å
Cl ×4 at 0.5759 0.2500 0.5000; neighbours 6 Hg at 2.98–3.21 Å
Cl ×4 at 0.8379 0.4464 0.7500; neighbours 2 Hg at 2.49–3.23 Å
O ×4 at 0.3637 0.3653 0.7500; neighbours 4 Hg at 2.08–2.30 Å
O ×8 at 0.7855 0.9712 0.5550; neighbours 4 Hg at 2.02–2.65 Å
Volume 261.4 Å³ per formula unit, formation energy −533 kJ/mol

Hg3Cl2O2
Space group P2_1/c (No. 14), 56 atoms in the conventional cell
Cell: a = 10.752 Å, b = 9.293 Å, c = 11.510 Å, β = 108.91 °
Hg ×4 at 0.4248 0.6739 0.5047; neighbours 3 O at 2.13–2.43 Å, 3 Cl at 2.75–2.95 Å
Hg ×4 at 0.4259 0.5517 0.2229; neighbours 2 O at 2.05 Å, 5 Cl at 2.93–3.21 Å
Hg ×4 at 0.3068 0.4811 0.9244; neighbours 3 O at 2.04–2.75 Å, 3 Cl at 3.03–3.12 Å
Hg ×4 at 0.2191 0.4019 0.3850; neighbours 3 O at 2.10–2.48 Å, 3 Cl at 2.89–3.18 Å
Hg ×4 at 0.1108 0.3902 0.6305; neighbours 3 O at 2.05–2.64 Å, 3 Cl at 2.95–3.17 Å
Hg ×4 at 0.0434 0.6929 0.1292; neighbours 2 O at 2.09–2.55 Å, 2 Cl at 2.36–2.72 Å
Cl ×4 at 0.1374 0.4645 0.1249; neighbours 3 Hg at 2.36–3.05 Å
Cl ×4 at 0.1439 0.7340 0.3760; neighbours 5 Hg at 2.72–3.18 Å
Cl ×4 at 0.3145 0.6254 0.6858; neighbours 5 Hg at 2.75–3.21 Å
Cl ×4 at 0.3765 0.2606 0.6111; neighbours 6 Hg at 2.92–3.17 Å
O ×4 at 0.0496 0.3881 0.4379; neighbours 4 Hg at 2.09–2.64 Å
O ×4 at 0.1652 0.3496 0.8157; neighbours 4 Hg at 2.04–2.55 Å
O ×4 at 0.3993 0.4871 0.3839; neighbours 4 Hg at 2.05–2.43 Å
O ×4 at 0.4421 0.6045 0.0558; neighbours 4 Hg at 2.05–2.75 Å
Volume 136.0 Å³ per formula unit, formation energy −422 kJ/mol

Hg6Cl3O2
Space group P1 (No. 1), 88 atoms in the conventional cell
Cell: a = 13.586 Å, b = 13.954 Å, c = 14.267 Å, α = 112.87 °, β = 106.78 °, γ = 106.34 °
Hg: neighbours 1 to 2 O at 2.03–2.71 Å, 0 to 1 Hg at 2.51–2.57 Å, 1 to 3 Cl at 2.31–3.23 Å
Cl: neighbours 1 to 5 Hg at 2.31–3.23 Å
O: neighbours 3 to 4 Hg at 2.03–2.71 Å
Volume 266.9 Å³ per formula unit, formation energy −521 kJ/mol

HgCl2O14
Space group P1 (No. 1), 17 atoms in the conventional cell
Cell: a = 4.652 Å, b = 8.076 Å, c = 8.158 Å, α = 66.58 °, β = 74.56 °, γ = 77.17 °
Hg ×1 at 0.2602 0.0494 0.5715; neighbours 4 O at 2.02–2.76 Å, 2 Cl at 3.01–3.06 Å
Cl ×1 at 0.1380 0.6632 0.6956; neighbours 4 O at 1.41–1.59 Å, 1 Hg at 3.01 Å
Cl ×1 at 0.6935 0.3298 0.3388; neighbours 4 O at 1.40–1.57 Å, 1 Hg at 3.06 Å
O ×1 at 0.5271 0.2305 0.5390; neighbours 1 Cl at 1.57 Å, 1 Hg at 2.02 Å
O ×1 at 0.9753 0.8664 0.6349; neighbours 1 Cl at 1.59 Å, 1 Hg at 2.03 Å
O ×1 at 0.9455 0.2014 0.3037; neighbours 1 Cl at 1.43 Å, 1 Hg at 2.68 Å
O ×1 at 0.9903 0.5766 0.8762; neighbours 1 Cl at 1.41 Å
O ×1 at 0.7785 0.4813 0.3491; neighbours 1 Cl at 1.40 Å
O ×1 at 0.1019 0.5925 0.5710; neighbours 1 Cl at 1.41 Å
O ×1 at 0.6041 0.2719 0.8836; neighbours 1 O at 1.21 Å
O ×1 at 0.3961 0.7554 0.0383; neighbours 1 O at 1.21 Å
O ×1 at 0.5610 0.9367 0.2675; neighbours 1 O at 1.21 Å
O ×1 at 0.8647 0.2096 0.8525; neighbours 1 O at 1.21 Å
O ×1 at 0.4095 0.9115 0.9366; neighbours 1 O at 1.21 Å
O ×1 at 0.8213 0.8738 0.2365; neighbours 1 O at 1.21 Å
O ×1 at 0.4433 0.6796 0.6817; neighbours 1 Cl at 1.43 Å, 1 Hg at 2.76 Å
O ×1 at 0.4896 0.3704 0.2234; neighbours 1 Cl at 1.41 Å
Volume 268.8 Å³ per formula unit, formation energy 12 kJ/mol